## Crystal structures (computed, ±0.05 eV/atom)

CuTm2Ge4O12
Space group P-1 (No. 2), 19 atoms in the conventional cell
Cell: a = 4.897 Å, b = 7.125 Å, c = 7.849 Å, α = 66.41 °, β = 87.25 °, γ = 77.64 °
Tm ×2 at 0.0459 0.7695 0.4524; neighbours 7 O at 2.21–2.55 Å
Cu ×1 at 0.0000 0.0000 0.0000; neighbours 4 O at 1.96 Å
Ge ×2 at 0.5804 0.6179 0.2068; neighbours 4 O at 1.72–1.79 Å
Ge ×2 at 0.4607 0.1649 0.2241; neighbours 4 O at 1.73–1.77 Å
O ×2 at 0.2536 0.7731 0.1947; neighbours 1 Ge at 1.72 Å, 1 Cu at 1.96 Å, 1 Tm at 2.21 Å
O ×2 at 0.2677 0.2999 0.0100; neighbours 2 Ge at 1.75 Å
O ×2 at 0.2151 0.4243 0.6037; neighbours 1 Ge at 1.72 Å, 2 Tm at 2.24 Å
O ×2 at 0.2481 0.0097 0.7953; neighbours 1 Ge at 1.73 Å, 1 Cu at 1.96 Å, 1 Tm at 2.28 Å
O ×2 at 0.5882 0.3440 0.2861; neighbours 2 Ge at 1.77–1.79 Å, 1 Tm at 2.55 Å
O ×2 at 0.2249 0.0651 0.3899; neighbours 1 Ge at 1.73 Å, 2 Tm at 2.24–2.32 Å
Volume 244.9 Å³ per formula unit, formation energy -2.440 eV/atom

NaAlTa3SiP5O24
Space group P1 (No. 1), 105 atoms in the conventional cell
Cell: a = 8.556 Å, b = 8.563 Å, c = 21.965 Å, α = 89.75 °, β = 89.87 °, γ = 60.08 °
Na: neighbours 6 O at 2.31–2.70 Å
Ta: neighbours 6 O at 1.86–2.04 Å
Al: neighbours 6 O at 1.79–1.94 Å
Si: neighbours 4 O at 1.55–1.64 Å
P: neighbours 4 O at 1.48–1.57 Å
O: neighbours 0 to 1 P at 1.48–1.57 Å, 0 to 1 Ta at 1.86–2.04 Å, 0 to 1 Si at 1.55–1.64 Å, 0 to 1 Al at 1.79–1.94 Å, 0 to 1 Na at 2.31–2.70 Å
Volume 464.9 Å³ per formula unit, formation energy -2.862 eV/atom

Li3Cu2SbO6
Space group C2/c (No. 15), 48 atoms in the conventional cell
Cell: a = 5.397 Å, b = 8.648 Å, c = 9.720 Å, β = 94.56 °
Li ×8 at 0.2373 0.0828 0.5009; neighbours 6 O at 2.03–2.32 Å
Li ×4 at 0.5000 0.4037 0.2500; neighbours 6 O at 2.00–2.29 Å
Cu ×4 at 0.2500 0.7500 0.5000; neighbours 4 O at 1.94–2.02 Å
Cu ×4 at 0.5000 0.0808 0.2500; neighbours 6 O at 1.97–2.36 Å
Sb ×4 at 0.5000 0.7427 0.2500; neighbours 6 O at 1.97–1.98 Å
O ×8 at 0.3312 0.2396 0.3540; neighbours 1 Cu at 1.97 Å, 1 Sb at 1.98 Å, 3 Li at 2.00–2.14 Å
O ×8 at 0.3817 0.9077 0.3706; neighbours 1 Sb at 1.98 Å, 2 Cu at 2.02 Å, 3 Li at 2.16–2.32 Å
O ×8 at 0.8853 0.0934 0.3835; neighbours 2 Cu at 1.94–2.36 Å, 1 Sb at 1.97 Å, 3 Li at 2.03–2.21 Å
Volume 113.1 Å³ per formula unit, formation energy -1.669 eV/atom

YbNi2Ge2
Space group I4/mmm (No. 139), 10 atoms in the conventional cell
Cell: a = 4.005 Å, c = 9.903 Å
Yb ×2 at 0.5000 0.5000 0.5000; neighbours 10 Ge at 3.10–3.69 Å, 8 Ni at 3.18 Å, 4 Yb at 4.00 Å
Ni ×4 at 0.5000 0.0000 0.2500; neighbours 4 Ge at 2.34 Å, 4 Ni at 2.83 Å, 4 Yb at 3.18 Å
Ge ×4 at 0.0000 0.0000 0.3729; neighbours 4 Ni at 2.34 Å, 1 Ge at 2.52 Å, 5 Yb at 3.10–3.69 Å
Volume 79.4 Å³ per formula unit, formation energy -0.627 eV/atom
Same arrangement of atoms: YFe2Si2, NdNi2As2, TbCu2Ge2, ThCu2Ge2

Rb2Ni2Mo3O12
Space group P2_1/c (No. 14), 76 atoms in the conventional cell
Cell: a = 6.991 Å, b = 9.098 Å, c = 19.830 Å, β = 108.60 °
Rb ×4 at 0.4580 0.9314 0.7456; neighbours 9 O at 2.84–3.39 Å
Rb ×4 at 0.8008 0.9608 0.0923; neighbours 7 O at 2.82–3.14 Å
Ni ×4 at 0.2709 0.8587 0.3646; neighbours 6 O at 2.02–2.14 Å
Ni ×4 at 0.9252 0.9237 0.5583; neighbours 6 O at 2.01–2.12 Å
Mo ×4 at 0.4102 0.6534 0.0379; neighbours 5 O at 1.70–2.63 Å
Mo ×4 at 0.1988 0.2242 0.5997; neighbours 4 O at 1.72–1.82 Å
Mo ×4 at 0.0554 0.3299 0.7729; neighbours 4 O at 1.73–1.79 Å
O ×4 at 0.6265 0.2426 0.0404; neighbours 1 Mo at 1.77 Å, 1 Ni at 2.08 Å, 1 Rb at 2.88 Å
O ×4 at 0.3597 0.4592 0.9357; neighbours 2 Mo at 1.84–2.63 Å, 2 Ni at 2.06–2.14 Å
O ×4 at 0.8119 0.4506 0.9637; neighbours 1 Mo at 1.81 Å, 2 Ni at 2.03–2.12 Å
O ×4 at 0.5566 0.2191 0.8965; neighbours 1 Mo at 1.70 Å, 2 Rb at 3.05–3.39 Å
O ×4 at 0.0002 0.1129 0.6146; neighbours 1 Mo at 1.82 Å, 2 Ni at 2.03–2.08 Å
O ×4 at 0.4464 0.1580 0.6444; neighbours 1 Mo at 1.78 Å, 1 Ni at 2.05 Å, 2 Rb at 2.86–3.23 Å
O ×4 at 0.1545 0.2506 0.5071; neighbours 1 Mo at 1.78 Å, 1 Ni at 2.01 Å, 1 Rb at 2.83 Å
O ×4 at 0.1826 0.3959 0.6338; neighbours 1 Mo at 1.72 Å, 2 Rb at 2.85–2.88 Å
O ×4 at 0.1752 0.9964 0.2799; neighbours 1 Mo at 1.77 Å, 1 Ni at 2.03 Å, 1 Rb at 2.84 Å
O ×4 at 0.2264 0.3058 0.2697; neighbours 1 Mo at 1.73 Å, 3 Rb at 3.01–3.17 Å
O ×4 at 0.9836 0.1951 0.3507; neighbours 1 Mo at 1.78 Å, 1 Ni at 2.02 Å, 2 Rb at 2.88–3.28 Å
O ×4 at 0.8343 0.1800 0.1960; neighbours 1 Mo at 1.79 Å, 1 Ni at 2.02 Å, 2 Rb at 2.82–2.84 Å
Volume 298.9 Å³ per formula unit, formation energy -1.956 eV/atom

Nd2Si2O7
Space group P4_1 (No. 76), 88 atoms in the conventional cell
Cell: a = 6.697 Å, c = 24.377 Å
Nd ×4 at 0.2640 0.2057 0.1540; neighbours 8 O at 2.37–3.12 Å
Nd ×4 at 0.0175 0.3366 0.0060; neighbours 9 O at 2.37–2.86 Å
Nd ×4 at 0.8344 0.5807 0.1534; neighbours 8 O at 2.32–2.91 Å
Nd ×4 at 0.6225 0.7425 0.0142; neighbours 9 O at 2.39–2.86 Å
Si ×4 at 0.5049 0.2122 0.0328; neighbours 4 O at 1.60–1.67 Å
Si ×4 at 0.0958 0.8079 0.0403; neighbours 4 O at 1.59–1.66 Å
Si ×4 at 0.7595 0.1230 0.1323; neighbours 4 O at 1.60–1.64 Å
Si ×4 at 0.3496 0.7396 0.1387; neighbours 4 O at 1.60–1.66 Å
O ×4 at 0.2608 0.3773 0.9228; neighbours 1 Si at 1.63 Å, 3 Nd at 2.47–2.61 Å
O ×4 at 0.4609 0.0471 0.9864; neighbours 1 Si at 1.61 Å, 2 Nd at 2.32–2.41 Å
O ×4 at 0.9720 0.9869 0.0140; neighbours 1 Si at 1.59 Å, 2 Nd at 2.37–2.86 Å
O ×4 at 0.6175 0.0693 0.0793; neighbours 2 Si at 1.64–1.67 Å, 2 Nd at 2.71–3.12 Å
O ×4 at 0.2157 0.8801 0.0967; neighbours 2 Si at 1.66 Å, 1 Nd at 2.61 Å
O ×4 at 0.8262 0.9270 0.1647; neighbours 1 Si at 1.60 Å, 2 Nd at 2.34–2.55 Å
O ×4 at 0.3079 0.2993 0.0609; neighbours 1 Si at 1.60 Å, 2 Nd at 2.37 Å
O ×4 at 0.9316 0.6398 0.0597; neighbours 1 Si at 1.64 Å, 3 Nd at 2.41–2.48 Å
O ×4 at 0.2642 0.0571 0.8629; neighbours 1 Si at 1.62 Å, 3 Nd at 2.40–2.70 Å
O ×4 at 0.7462 0.3076 0.5010; neighbours 1 Si at 1.62 Å, 3 Nd at 2.40–2.86 Å
O ×4 at 0.4397 0.2148 0.4136; neighbours 1 Si at 1.62 Å, 3 Nd at 2.41–2.56 Å
O ×4 at 0.4591 0.3432 0.6065; neighbours 1 Si at 1.60 Å, 2 Nd at 2.33–2.39 Å
O ×4 at 0.1099 0.3895 0.4397; neighbours 1 Si at 1.62 Å, 3 Nd at 2.44–2.70 Å
O ×4 at 0.3468 0.6241 0.5060; neighbours 1 Si at 1.62 Å, 3 Nd at 2.45–2.91 Å
Volume 136.7 Å³ per formula unit, formation energy -3.575 eV/atom
Same arrangement of atoms: Sm2Si2O7


## Crystal structures (±1.5 kcal/mol per atom)

### Er3Np
Space group Pm-3m (No. 221), 4 atoms in the conventional cell
Cell: a = 4.872 Å
Er ×3 at 0.0000 0.5000 0.5000; neighbours 8 Er at 3.44 Å, 4 Np at 3.44 Å
Np ×1 at 0.0000 0.0000 0.0000; neighbours 12 Er at 3.44 Å
Volume 115.6 Å³ per formula unit, formation energy 15 kcal/mol
Same arrangement of atoms: YbBi3, Rb3Cr, Mg3Hf, SrYb3

### TiO2
Space group P3 (No. 143), 36 atoms in the conventional cell
Cell: a = 5.953 Å, c = 14.247 Å
Ti ×3 at 0.6453 0.8516 0.8363; neighbours 6 O at 1.74–2.22 Å, 2 Ti at 2.80 Å
Ti ×3 at 0.3100 0.1109 0.5102; neighbours 6 O at 1.74–2.28 Å, 2 Ti at 2.81 Å
Ti ×1 at 0.6667 0.3333 0.3512; neighbours 6 O at 1.80–2.21 Å
Ti ×1 at 0.6667 0.3333 0.7166; neighbours 4 O at 1.82–1.89 Å
Ti ×3 at 0.9891 0.4931 0.1660; neighbours 6 O at 1.87–2.08 Å, 2 Ti at 2.88 Å
Ti ×1 at 0.0000 0.0000 0.0423; neighbours 4 O at 1.80–1.91 Å
O ×3 at 0.0296 0.5100 0.9019; neighbours 2 Ti at 1.74–1.95 Å
O ×1 at 0.3333 0.6667 0.7615; neighbours 3 Ti at 1.94 Å
O ×3 at 0.6861 0.8655 0.5714; neighbours 2 Ti at 1.74–1.94 Å
O ×3 at 0.8325 0.6659 0.7588; neighbours 3 Ti at 1.82–2.22 Å
O ×1 at 0.0000 0.0000 0.4353; neighbours 3 Ti at 1.94 Å
O ×1 at 0.0000 0.0000 0.9082; neighbours 4 Ti at 1.91–2.10 Å
O ×3 at 0.3778 0.1890 0.2367; neighbours 3 Ti at 1.87–2.21 Å
O ×3 at 0.5222 0.0437 0.4221; neighbours 3 Ti at 1.80–2.28 Å
O ×1 at 0.6667 0.3333 0.0907; neighbours 3 Ti at 1.98 Å
O ×1 at 0.6667 0.3333 0.5840; neighbours 4 Ti at 1.89–2.13 Å
O ×3 at 0.1623 0.3243 0.0896; neighbours 3 Ti at 1.80–2.08 Å
O ×1 at 0.3333 0.6667 0.2209; neighbours 3 Ti at 1.94 Å
Volume 36.4 Å³ per formula unit, formation energy -213 kcal/mol